# Relaxed crystal structure (calculated, from a machine-learned potential, ±0.03 eV/atom)

K7TaS6O24
Space group R-3 (No. 148), 114 atoms in the conventional cell
Cell: a = 15.107 Å, c = 9.169 Å
K ×3 at 0.6667 0.3333 0.8333; neighbours 6 O at 2.68 Å
K ×18 at 0.0625 0.2815 0.6167; neighbours 6 O at 2.65–2.84 Å
Ta ×3 at 0.6667 0.3333 0.3333; neighbours 6 O at 1.96 Å
S ×18 at 0.1741 0.6991 0.4428; neighbours 4 O at 1.45–1.55 Å
O ×18 at 0.0010 0.2609 0.1663; neighbours 1 S at 1.45 Å, 2 K at 2.69–2.74 Å
O ×18 at 0.8085 0.5655 0.5516; neighbours 1 S at 1.45 Å, 2 K at 2.65–2.68 Å
O ×18 at 0.0172 0.9035 0.8777; neighbours 1 S at 1.55 Å, 1 Ta at 1.96 Å
O ×18 at 0.8196 0.4962 0.9654; neighbours 1 S at 1.46 Å, 3 K at 2.68–2.84 Å
Volume 604.1 Å³ per formula unit, formation energy -2.074 eV/atom
Same arrangement of atoms: K7NbS6O24

# Relaxed crystal structure (±0.04 eV per atom)

K4ThS4O18
Space group P-1 (No. 2), 54 atoms in the conventional cell
Cell: a = 9.534 Å, b = 9.853 Å, c = 9.959 Å, α = 61.89 °, β = 88.53 °, γ = 85.24 °
K ×2; neighbours 9 O at 2.63–3.55 Å
K ×2; neighbours 8 O at 2.69–3.39 Å
K ×1; neighbours 8 O at 2.68–3.47 Å
K ×1; neighbours 10 O at 2.75–2.93 Å
K ×2; neighbours 9 O at 2.62–3.55 Å
Th ×2; neighbours 9 O at 2.33–2.78 Å
S ×2; neighbours 4 O at 1.45–1.50 Å
S ×2; neighbours 4 O at 1.45–1.50 Å
S ×2; neighbours 4 O at 1.45–1.50 Å
S ×2; neighbours 4 O at 1.46–1.52 Å
O ×2; neighbours 1 S at 1.50 Å, 1 Th at 2.37 Å, 1 K at 2.69 Å
O ×2; neighbours 1 S at 1.50 Å, 1 Th at 2.35 Å, 1 K at 3.39 Å
O ×2; neighbours 1 S at 1.45 Å, 2 K at 2.63–2.68 Å
O ×2; neighbours 1 S at 1.45 Å, 2 K at 2.90–2.93 Å
O ×2; neighbours 1 S at 1.50 Å, 1 Th at 2.36 Å, 1 K at 3.55 Å
O ×2; neighbours 1 S at 1.50 Å, 1 Th at 2.35 Å, 1 K at 2.90 Å
O ×2; neighbours 1 S at 1.45 Å, 3 K at 2.85–2.88 Å
O ×2; neighbours 1 S at 1.45 Å, 2 K at 2.72–2.83 Å
O ×2; neighbours 1 S at 1.45 Å, 3 K at 2.62–2.75 Å
O ×2; neighbours 1 S at 1.45 Å, 3 K at 2.78–3.04 Å
O ×2; neighbours 1 S at 1.50 Å, 1 Th at 2.46 Å, 2 K at 2.79–2.86 Å
O ×2; neighbours 1 S at 1.50 Å, 1 Th at 2.46 Å, 2 K at 2.72–3.55 Å
O ×2; neighbours 1 S at 1.52 Å, 1 Th at 2.33 Å, 2 K at 3.47–3.51 Å
O ×2; neighbours 1 S at 1.46 Å, 3 K at 2.72–2.93 Å
O ×2; neighbours 1 S at 1.46 Å, 2 K at 2.68–2.69 Å
O ×2; neighbours 1 S at 1.48 Å, 2 K at 2.69–2.71 Å
O ×2; neighbours 1 Th at 2.78 Å, 1 K at 2.87 Å
O ×2; neighbours 1 Th at 2.71 Å, 2 K at 3.04–3.47 Å
Volume 411.1 Å³ per formula unit, formation energy -50.82 eV per formula unit